## Relaxed crystal structure (computed, ±0.05 eV per atom)

### BaPt6B4
Space group P-3m1 (No. 164), 11 atoms in the conventional cell
Cell: a = 6.182 Å, c = 5.231 Å
Ba ×1 at 0.0000 0.0000 0.0000; neighbours 12 Pt at 3.37 Å, 6 B at 3.59 Å, 2 Ba at 5.23 Å
B ×2 at 0.6667 0.3333 0.9246; neighbours 1 B at 1.83 Å, 6 Pt at 2.19–2.33 Å, 3 Ba at 3.59 Å
B ×2 at 0.3333 0.6667 0.4253; neighbours 1 B at 1.83 Å, 6 Pt at 2.18–2.32 Å
Pt ×6 at 0.0374 0.5187 0.7486; neighbours 4 B at 2.18–2.33 Å, 4 Pt at 2.63–2.74 Å, 2 Ba at 3.37 Å
Volume 173.2 Å³ per formula unit, formation energy -3.72 eV per formula unit